## Relaxed crystal structure (computed, ±3 kJ/mol per atom)

Ca6Si6O19
Space group P-1 (No. 2), 31 atoms in the conventional cell
Cell: a = 6.914 Å, b = 7.323 Å, c = 8.783 Å, α = 77.70 °, β = 89.24 °, γ = 89.76 °
Ca ×1 at 0.0000 0.5000 0.5000; neighbours 6 O at 2.33–2.35 Å
Ca ×1 at 0.0000 0.0000 0.5000; neighbours 6 O at 2.32–2.45 Å
Ca ×2 at 0.1560 0.1574 0.8691; neighbours 7 O at 2.31–2.74 Å
Ca ×2 at 0.1899 0.6544 0.8889; neighbours 7 O at 2.31–2.77 Å
Si ×2 at 0.7217 0.2201 0.7890; neighbours 4 O at 1.59–1.65 Å
Si ×2 at 0.7355 0.6463 0.7869; neighbours 4 O at 1.58–1.66 Å
Si ×2 at 0.4401 0.9590 0.6809; neighbours 4 O at 1.59–1.63 Å
O ×1 at 0.5000 0.0000 0.5000; neighbours 2 Si at 1.60 Å
O ×2 at 0.6597 0.4288 0.8136; neighbours 2 Si at 1.64 Å, 1 Ca at 2.77 Å
O ×2 at 0.8623 0.7128 0.6336; neighbours 1 Si at 1.58 Å, 2 Ca at 2.33–2.38 Å
O ×2 at 0.8721 0.2207 0.6499; neighbours 1 Si at 1.59 Å, 3 Ca at 2.35–2.74 Å
O ×2 at 0.5118 0.1257 0.7636; neighbours 2 Si at 1.63–1.65 Å, 1 Ca at 2.64 Å
O ×2 at 0.5290 0.7630 0.7795; neighbours 2 Si at 1.63–1.66 Å, 1 Ca at 2.59 Å
O ×2 at 0.8508 0.6542 0.9440; neighbours 1 Si at 1.61 Å, 3 Ca at 2.36–2.43 Å
O ×2 at 0.8200 0.1216 0.9513; neighbours 1 Si at 1.61 Å, 3 Ca at 2.31–2.42 Å
O ×2 at 0.2128 0.9438 0.7071; neighbours 1 Si at 1.59 Å, 3 Ca at 2.32–2.37 Å
O ×2 at 0.2024 0.4572 0.7152; neighbours 3 Ca at 2.31–2.34 Å
Volume 434.4 Å³ per formula unit, formation energy -9558 kJ/mol


## Relaxed crystal structures

### Ca3SiO5
Space group Cm (No. 8), 54 atoms in the conventional cell
Cell: a = 12.189 Å, b = 7.066 Å, c = 9.180 Å, β = 116.05 °
Ca ×4 at 0.7363 0.2610 0.0090; neighbours 6 O at 2.26–2.56 Å
Ca ×4 at 0.5205 0.2383 0.2977; neighbours 7 O at 2.33–2.59 Å
Ca ×4 at 0.4930 0.7523 0.6588; neighbours 8 O at 2.37–3.06 Å
Ca ×2 at 0.4606 0.0000 0.9650; neighbours 6 O at 2.30–2.80 Å
Ca ×2 at 0.3135 0.0000 0.3496; neighbours 6 O at 2.22–2.42 Å
Ca ×2 at 0.7297 0.0000 0.7017; neighbours 7 O at 2.28–2.96 Å
Si ×2 at 0.2073 0.0000 0.6438; neighbours 4 O at 1.62–1.65 Å
Si ×2 at 0.7837 0.0000 0.3492; neighbours 4 O at 1.62–1.65 Å
Si ×2 at 0.0042 0.0000 0.0106; neighbours 4 O at 1.62–1.63 Å
O ×4 at 0.2030 0.8111 0.7417; neighbours 1 Si at 1.62 Å, 3 Ca at 2.28–2.37 Å
O ×2 at 0.1130 0.0000 0.1934; neighbours 1 Si at 1.62 Å, 3 Ca at 2.22–2.56 Å
O ×2 at 0.3363 0.0000 0.6255; neighbours 1 Si at 1.65 Å, 4 Ca at 2.42–2.80 Å
O ×4 at 0.4214 0.6857 0.9907; neighbours 1 Si at 1.62 Å, 4 Ca at 2.31–2.96 Å
O ×2 at 0.6100 0.0000 0.8732; neighbours 6 Ca at 2.32–2.57 Å
O ×2 at 0.3669 0.0000 0.1347; neighbours 6 Ca at 2.26–2.47 Å
O ×2 at 0.0624 0.0000 0.8807; neighbours 1 Si at 1.63 Å, 4 Ca at 2.55 Å
O ×2 at 0.8374 0.0000 0.5483; neighbours 1 Si at 1.65 Å, 3 Ca at 2.31–2.47 Å
O ×4 at 0.3335 0.3114 0.2968; neighbours 1 Si at 1.62 Å, 4 Ca at 2.29–3.06 Å
O ×2 at 0.6347 0.0000 0.2516; neighbours 1 Si at 1.64 Å, 3 Ca at 2.34–2.55 Å
O ×2 at 0.5272 0.0000 0.5038; neighbours 6 Ca at 2.34–2.51 Å
O ×2 at 0.0814 0.0000 0.4780; neighbours 1 Si at 1.62 Å, 4 Ca at 2.37–2.94 Å
Volume 118.4 Å³ per formula unit, formation energy -2913 kJ/mol

### CaSi5O10
Space group P-4m2 (No. 115), 16 atoms in the conventional cell
Cell: a = 6.904 Å, c = 6.398 Å
Ca ×1 at 0.0000 0.0000 0.5000
Si ×4 at 0.7696 0.5000 0.1189; neighbours 4 O at 1.59–1.62 Å
Si ×1 at 0.5000 0.5000 0.5000; neighbours 4 O at 1.61 Å
O ×4 at 0.6914 0.5000 0.3562; neighbours 2 Si at 1.61 Å
O ×4 at 0.6907 0.6907 0.0000; neighbours 2 Si at 1.62 Å
O ×2 at 0.0000 0.5000 0.1195; neighbours 2 Si at 1.59 Å
Volume 305.0 Å³ per formula unit, formation energy -4381 kJ/mol